Crystal structure (calculated, ±0.05 eV per atom)

TlH12C4S2I3O2
Space group C2/c (No. 15), 96 atoms in the conventional cell
Cell: a = 8.955 Å, b = 14.833 Å, c = 11.975 Å, β = 102.52 °
Tl ×4 at 0.5000 0.7214 0.7500; neighbours 2 O at 2.42 Å, 3 I at 2.71–2.75 Å
H ×8 at 0.5448 0.6446 0.1235; neighbours 1 C at 1.09 Å
H ×8 at 0.3586 0.6845 0.1353; neighbours 1 C at 1.09 Å
H ×8 at 0.9027 0.0658 0.1470; neighbours 1 C at 1.09 Å
H ×8 at 0.6059 0.1027 0.8587; neighbours 1 C at 1.09 Å
H ×8 at 0.6422 0.0404 0.9894; neighbours 1 C at 1.09 Å
H ×8 at 0.6204 0.1612 0.9924; neighbours 1 C at 1.09 Å
C ×8 at 0.4229 0.6296 0.1074; neighbours 3 H at 1.09 Å, 1 S at 1.78 Å
C ×8 at 0.6601 0.1043 0.9493; neighbours 3 H at 1.09 Å, 1 S at 1.78 Å
S ×8 at 0.8595 0.1172 0.9565; neighbours 1 O at 1.53 Å, 2 C at 1.78 Å
I ×8 at 0.7547 0.1316 0.6199; neighbours 1 Tl at 2.75 Å
I ×4 at 0.5000 0.9043 0.7500; neighbours 1 Tl at 2.71 Å
O ×8 at 0.3735 0.7116 0.9088; neighbours 1 S at 1.53 Å, 1 Tl at 2.42 Å
Volume 388.2 Å³ per formula unit, formation energy -7.65 eV per formula unit

* * *

Crystal structures (±0.05 eV/atom)

Zn3H6C6I2O12
Space group P2_1/c (No. 14), 116 atoms in the conventional cell
Cell: a = 11.265 Å, b = 9.757 Å, c = 18.075 Å, β = 127.02 °
Zn ×4 at 0.8743 0.9180 0.6323; neighbours 6 O at 2.03–2.12 Å
Zn ×4 at 0.0736 0.1029 0.8143; neighbours 6 O at 2.03–2.15 Å
Zn ×2 at 0.0000 0.0000 0.5000; neighbours 6 O at 2.08–2.11 Å
Zn ×2 at 0.5000 0.0000 0.5000; neighbours 6 O at 2.05–2.12 Å
H ×4 at 0.0027 0.7373 0.8722; neighbours 1 C at 1.09 Å
H ×4 at 0.3035 0.0372 0.7761; neighbours 1 C at 1.10 Å
H ×4 at 0.9829 0.5972 0.5406; neighbours 1 C at 1.10 Å
H ×4 at 0.7551 0.1948 0.7428; neighbours 1 C at 1.10 Å
H ×4 at 0.7394 0.1661 0.4246; neighbours 1 C at 1.09 Å
H ×4 at 0.4997 0.6995 0.5022; neighbours 1 C at 1.09 Å
C ×4 at 0.9967 0.8212 0.8299; neighbours 1 H at 1.09 Å, 2 O at 1.25–1.27 Å
C ×4 at 0.1937 0.0125 0.7122; neighbours 1 H at 1.10 Å, 2 O at 1.24–1.27 Å
C ×4 at 0.9749 0.7074 0.5487; neighbours 1 H at 1.10 Å, 2 O at 1.24–1.28 Å
C ×4 at 0.7318 0.1252 0.6877; neighbours 1 H at 1.10 Å, 2 O at 1.24–1.27 Å
C ×4 at 0.7304 0.1039 0.4713; neighbours 1 H at 1.09 Å, 2 O at 1.23–1.28 Å
C ×4 at 0.6195 0.7173 0.5503; neighbours 1 H at 1.09 Å, 2 O at 1.24–1.28 Å
I ×4 at 0.4517 0.2961 0.7214; neighbours 1 I at 2.71 Å
I ×4 at 0.3544 0.5360 0.6270; neighbours 1 I at 2.71 Å
O ×4 at 0.9344 0.7952 0.7451; neighbours 1 C at 1.27 Å, 2 Zn at 2.09–2.14 Å
O ×4 at 0.0507 0.9332 0.8695; neighbours 1 C at 1.25 Å, 1 Zn at 2.03 Å
O ×4 at 0.0894 0.0006 0.7202; neighbours 1 C at 1.27 Å, 2 Zn at 2.07–2.10 Å
O ×4 at 0.1810 0.9984 0.6397; neighbours 1 C at 1.24 Å, 1 Zn at 2.08 Å
O ×4 at 0.9564 0.7403 0.6094; neighbours 1 C at 1.28 Å, 2 Zn at 2.09–2.12 Å
O ×4 at 0.9856 0.7877 0.4999; neighbours 1 C at 1.24 Å, 1 Zn at 2.08 Å
O ×4 at 0.8450 0.0797 0.6959; neighbours 1 C at 1.27 Å, 2 Zn at 2.09–2.15 Å
O ×4 at 0.6001 0.0993 0.6245; neighbours 1 C at 1.24 Å, 1 Zn at 2.05 Å
O ×4 at 0.8397 0.0230 0.5240; neighbours 1 C at 1.28 Å, 2 Zn at 2.03–2.11 Å
O ×4 at 0.6197 0.1179 0.4694; neighbours 1 C at 1.23 Å, 1 Zn at 2.08 Å
O ×4 at 0.6613 0.8417 0.5593; neighbours 1 C at 1.28 Å, 2 Zn at 2.06–2.12 Å
O ×4 at 0.7012 0.6165 0.5907; neighbours 1 C at 1.24 Å, 1 Zn at 2.04 Å
Volume 396.5 Å³ per formula unit, formation energy −1.093 eV/atom

---

C2H6ISb
Space group Pbca (No. 61), 80 atoms in the conventional cell
Cell: a = 6.669 Å, b = 10.832 Å, c = 16.039 Å
Sb ×8 at 0.7046 0.8615 0.1815; neighbours 2 C at 2.15 Å, 1 I at 2.80 Å
H ×8 at 0.5295 0.6552 0.9180; neighbours 1 C at 1.09 Å
H ×8 at 0.0046 0.6607 0.9648; neighbours 1 C at 1.09 Å
H ×8 at 0.0191 0.9962 0.1251; neighbours 1 C at 1.09 Å
H ×8 at 0.6071 0.6936 0.0653; neighbours 1 C at 1.09 Å
H ×8 at 0.1179 0.2473 0.1129; neighbours 1 C at 1.09 Å
H ×8 at 0.3596 0.5448 0.9605; neighbours 1 C at 1.09 Å
C ×8 at 0.9742 0.2251 0.5867; neighbours 3 H at 1.09 Å, 1 Sb at 2.15 Å
C ×8 at 0.4320 0.9227 0.4038; neighbours 3 H at 1.09 Å, 1 Sb at 2.15 Å
I ×8 at 0.9948 0.0847 0.3331; neighbours 1 Sb at 2.80 Å
Volume 144.8 Å³ per formula unit, formation energy −0.136 eV/atom

---

InH8C4NO10
Space group P6_222 (No. 180), 72 atoms in the conventional cell
Cell: a = 8.983 Å, c = 11.318 Å
In ×3 at 0.0000 0.5000 0.6667; neighbours 8 O at 2.18–2.35 Å
H ×12 at 0.6413 0.7404 0.8451; neighbours 1 O at 0.97 Å
H ×12 at 0.9226 0.0260 0.6142; neighbours 1 N at 1.03 Å
C ×6 at 0.7894 0.5788 0.5000; neighbours 2 O at 1.25 Å, 1 C at 1.54 Å
C ×6 at 0.6191 0.3096 0.1667; neighbours 2 O at 1.25 Å, 1 C at 1.54 Å
N ×3 at 0.0000 0.0000 0.3333; neighbours 4 H at 1.03 Å
O ×12 at 0.6902 0.4484 0.2224; neighbours 1 C at 1.25 Å, 1 In at 2.35 Å
O ×12 at 0.7305 0.6532 0.4388; neighbours 1 C at 1.25 Å, 1 In at 2.18 Å
O ×6 at 0.0000 0.7548 0.1667; neighbours 2 H at 0.97 Å
Volume 263.6 Å³ per formula unit, formation energy −1.146 eV/atom
Same arrangement of atoms: TiH8C4NO10